## Crystal structures of Sr2VO4 (calculated, from a machine-learned potential, ±1.1 kcal/mol)

a) Pna2_1, 116.0 Å³ per formula unit, relative energy 86.4 kcal/mol; a = 12.787 Å, b = 6.553 Å, c = 11.072 Å
   Sr: 6 to 8 O at 2.37–3.34 Å
   V: 4 to 5 O at 1.78–2.03 Å, 1 V at 2.58 Å
   O: 0 to 1 O at 1.52 Å, 0 to 2 V at 1.78–2.03 Å, 2 to 4 Sr at 2.37–3.34 Å

b) I4/mmm, 90.8 Å³ per formula unit, relative energy 0.0 kcal/mol; a = 3.807 Å, c = 12.528 Å
   Sr: 9 O at 2.48–2.70 Å
   V: 6 O at 1.90–1.97 Å
   O: 1 to 2 V at 1.90–1.97 Å, 4 to 5 Sr at 2.48–2.70 Å

c) Pna2_1, 101.7 Å³ per formula unit, relative energy 3.7 kcal/mol; a = 13.969 Å, b = 5.769 Å, c = 10.099 Å
   Sr: 8 O at 2.45–3.34 Å
   V: 4 to 5 O at 1.75–2.34 Å
   O: 1 to 2 V at 1.75–2.34 Å, 3 to 5 Sr at 2.45–3.34 Å